Crystal structures (computed, ±5 kJ/mol per atom)

### NaCoPO4
Space group Pnma (No. 62), 28 atoms in the conventional cell
Cell: a = 8.847 Å, b = 6.736 Å, c = 4.989 Å
Na ×4 at 0.8521 0.7500 0.4728; neighbours 10 O at 2.26–2.96 Å
Co ×4 at 0.5000 0.0000 0.5000; neighbours 6 O at 1.98–2.32 Å
P ×4 at 0.3231 0.2500 0.0330; neighbours 4 O at 1.53–1.56 Å
O ×4 at 0.8528 0.7500 0.9535; neighbours 1 P at 1.56 Å, 2 Co at 2.14 Å, 2 Na at 2.40–2.59 Å
O ×4 at 0.1174 0.7500 0.2423; neighbours 1 P at 1.54 Å, 2 Co at 2.32 Å, 2 Na at 2.34–2.61 Å
O ×8 at 0.3785 0.4353 0.1788; neighbours 1 P at 1.53 Å, 1 Co at 1.98 Å, 3 Na at 2.26–2.96 Å
Volume 74.3 Å³ per formula unit, formation energy -1528 kJ/mol

### Na4FeO5
Space group P1 (No. 1), 40 atoms in the conventional cell
Cell: a = 7.172 Å, b = 8.546 Å, c = 8.653 Å, α = 95.83 °, β = 113.16 °, γ = 90.38 °
Na ×1 at 0.5880 0.1942 0.7940; neighbours 6 O at 2.26–2.49 Å
Na ×1 at 0.3522 0.4589 0.3025; neighbours 6 O at 2.27–2.79 Å
Na ×1 at 0.8539 0.9370 0.2979; neighbours 6 O at 2.28–2.61 Å
Na ×1 at 0.1197 0.6883 0.7932; neighbours 6 O at 2.29–2.77 Å
Na ×1 at 0.3007 0.0904 0.3910; neighbours 6 O at 2.30–2.89 Å
Na ×1 at 0.0337 0.3480 0.8992; neighbours 6 O at 2.21–2.56 Å
Na ×1 at 0.5511 0.8418 0.8898; neighbours 6 O at 2.25–2.91 Å
Na ×1 at 0.8094 0.6024 0.4035; neighbours 6 O at 2.27–2.74 Å
Na ×1 at 0.4436 0.1502 0.0979; neighbours 6 O at 2.33–2.68 Å
Na ×1 at 0.2281 0.4042 0.6046; neighbours 6 O at 2.25–2.63 Å
Na ×1 at 0.7050 0.9044 0.6051; neighbours 6 O at 2.25–2.62 Å
Na ×1 at 0.9403 0.6572 0.0933; neighbours 6 O at 2.26–2.90 Å
Na ×1 at 0.1351 0.0520 0.7000; neighbours 6 O at 2.27–2.83 Å
Na ×1 at 0.8958 0.2959 0.1981; neighbours 6 O at 2.25–2.82 Å
Na ×1 at 0.3928 0.8013 0.2003; neighbours 6 O at 2.24–2.66 Å
Na ×1 at 0.6580 0.5380 0.7040; neighbours 6 O at 2.25–2.84 Å
Fe ×1 at 0.2480 0.7697 0.5119; neighbours 6 O at 1.80–1.96 Å
Fe ×1 at 0.5376 0.4881 0.0391; neighbours 5 O at 1.76–1.86 Å
Fe ×1 at 0.9751 0.0241 0.9787; neighbours 5 O at 1.74–1.86 Å
Fe ×1 at 0.7219 0.2481 0.4809; neighbours 5 O at 1.77–2.50 Å
O ×1 at 0.8852 0.1113 0.7914; neighbours 1 Fe at 1.74 Å, 4 Na at 2.21–2.27 Å
O ×1 at 0.6145 0.3918 0.2237; neighbours 2 Fe at 1.76–2.50 Å, 4 Na at 2.26–2.33 Å
O ×1 at 0.1506 0.8351 0.3013; neighbours 1 Fe at 1.83 Å, 4 Na at 2.24–2.34 Å
O ×1 at 0.3680 0.6505 0.6865; neighbours 1 Fe at 1.83 Å, 4 Na at 2.25–2.32 Å
O ×1 at 0.7661 0.0505 0.0388; neighbours 1 Fe at 1.78 Å, 5 Na at 2.27–2.68 Å
O ×1 at 0.5142 0.3068 0.5317; neighbours 1 Fe at 1.77 Å, 5 Na at 2.30–2.50 Å
O ×1 at 0.0249 0.8114 0.5526; neighbours 1 Fe at 1.80 Å, 5 Na at 2.27–2.62 Å
O ×1 at 0.2810 0.5414 0.0224; neighbours 1 Fe at 1.85 Å, 5 Na at 2.26–2.90 Å
O ×1 at 0.3834 0.9530 0.6247; neighbours 1 Fe at 1.81 Å, 5 Na at 2.27–2.49 Å
O ×1 at 0.1330 0.1807 0.1233; neighbours 1 Fe at 1.78 Å, 5 Na at 2.25–2.79 Å
O ×1 at 0.6340 0.6842 0.1251; neighbours 1 Fe at 1.78 Å, 5 Na at 2.28–2.61 Å
O ×1 at 0.8921 0.4183 0.6099; neighbours 1 Fe at 1.85 Å, 5 Na at 2.34–2.77 Å
O ×1 at 0.3602 0.3315 0.8864; neighbours 1 Fe at 1.86 Å, 5 Na at 2.36–2.83 Å
O ×1 at 0.1053 0.5860 0.3590; neighbours 1 Fe at 1.94 Å, 5 Na at 2.27–2.82 Å
O ×1 at 0.6127 0.0626 0.3674; neighbours 1 Fe at 1.78 Å, 5 Na at 2.28–2.66 Å
O ×1 at 0.8906 0.8167 0.8848; neighbours 1 Fe at 1.86 Å, 5 Na at 2.29–2.84 Å
O ×1 at 0.9700 0.2120 0.4703; neighbours 1 Fe at 1.84 Å, 5 Na at 2.31–2.89 Å
O ×1 at 0.7302 0.4394 0.9637; neighbours 1 Fe at 1.78 Å, 5 Na at 2.28–2.56 Å
O ×1 at 0.2021 0.9316 0.9640; neighbours 1 Fe at 1.86 Å, 5 Na at 2.35–2.91 Å
O ×1 at 0.4918 0.6909 0.4881; neighbours 1 Fe at 1.96 Å, 5 Na at 2.25–2.74 Å
Volume 121.1 Å³ per formula unit, formation energy -1363 kJ/mol

### Ag2Nb3TeS6
Space group Amm2 (No. 38), 24 atoms in the conventional cell
Cell: a = 8.189 Å, b = 9.858 Å, c = 5.713 Å
Nb ×4 at 0.5000 0.8303 0.8714; neighbours 6 S at 2.45–2.47 Å
Nb ×2 at 0.5000 0.5000 0.8820; neighbours 6 S at 2.45 Å
Ag ×4 at 0.0000 0.3245 0.9689; neighbours 2 S at 2.54 Å, 1 Te at 2.98 Å
Te ×2 at 0.0000 0.5000 0.5437; neighbours 2 S at 2.60 Å, 2 Ag at 2.98 Å
S ×8 at 0.6940 0.6669 0.0411; neighbours 3 Nb at 2.46 Å, 1 Ag at 2.54 Å
S ×4 at 0.3170 0.5000 0.5431; neighbours 3 Nb at 2.45 Å, 1 Te at 2.60 Å
Volume 230.6 Å³ per formula unit, formation energy -1105 kJ/mol

### GdAu2In
Space group Fm-3m (No. 225), 16 atoms in the conventional cell
Cell: a = 6.904 Å
Gd ×4 at 0.0000 0.5000 0.5000; neighbours 8 Au at 2.99 Å, 6 In at 3.45 Å, 12 Gd at 4.88 Å
In ×4 at 0.0000 0.0000 0.5000; neighbours 8 Au at 2.99 Å, 6 Gd at 3.45 Å
Au ×8 at 0.2500 0.7500 0.2500; neighbours 4 In at 2.99 Å, 4 Gd at 2.99 Å
Volume 82.3 Å³ per formula unit, formation energy -276 kJ/mol